## Crystal structures (computed, from a machine-learned potential, ±0.05 eV per atom)

DyCrS3
Space group Pnnm (No. 58), 40 atoms in the conventional cell
Cell: a = 12.832 Å, b = 16.084 Å, c = 3.660 Å
Dy ×4 at 0.7587 0.8945 0.5000
Dy ×4 at 0.1736 0.8458 0.5000
Cr ×2 at 0.5000 0.0000 0.5000
Cr ×2 at 0.5000 0.5000 0.5000
Cr ×4 at 0.0240 0.3143 0.5000
S ×4 at 0.3885 0.8856 0.5000
S ×4 at 0.0252 0.0969 0.5000
S ×4 at 0.3097 0.7147 0.5000
S ×4 at 0.4129 0.2367 0.5000
S ×4 at 0.0879 0.5704 0.5000
S ×4 at 0.3139 0.4727 0.5000
Volume 94.4 Å³ per formula unit, formation energy -7.74 eV per formula unit

LiFePO4
Space group P6_1 (No. 169), 168 atoms in the conventional cell
Cell: a = 9.979 Å, c = 22.328 Å
Li ×6 at 0.8556 0.8842 0.5395
Li ×6 at 0.5758 0.5617 0.8810
Li ×6 at 0.5931 0.5549 0.0136
Li ×6 at 0.4350 0.3617 0.6793
Fe ×6 at 0.8587 0.8232 0.0999
Fe ×6 at 0.7453 0.5531 0.7617
Fe ×6 at 0.7047 0.6154 0.4464
Fe ×6 at 0.6411 0.2836 0.5857
P ×6 at 0.7288 0.6175 0.6291
P ×6 at 0.7137 0.6859 0.3091
P ×6 at 0.8658 0.7016 0.9615
P ×6 at 0.7096 0.4639 0.1193
O ×6 at 0.9251 0.8381 0.9177
O ×6 at 0.8643 0.8410 0.3221
O ×6 at 0.6311 0.5471 0.6861
O ×6 at 0.9639 0.7227 0.7738
O ×6 at 0.8014 0.7414 0.0173
O ×6 at 0.6176 0.6221 0.3656
O ×6 at 0.8995 0.6766 0.6478
O ×6 at 0.7236 0.6172 0.1393
O ×6 at 0.6713 0.4963 0.5794
O ×6 at 0.9029 0.6177 0.4285
O ×6 at 0.9891 0.6599 0.9767
O ×6 at 0.7244 0.5561 0.9348
O ×6 at 0.7635 0.5716 0.2860
O ×6 at 0.5213 0.3925 0.4525
O ×6 at 0.7822 0.3698 0.7251
O ×6 at 0.7294 0.3968 0.8293
Volume 80.2 Å³ per formula unit, formation energy -16.18 eV per formula unit

GdZr
Space group P-6m2 (No. 187), 2 atoms in the conventional cell
Cell: a = 3.383 Å, c = 5.435 Å
Gd ×1 at 0.3333 0.6667 0.5000
Zr ×1 at 0.0000 0.0000 0.0000
Volume 53.9 Å³ per formula unit, formation energy 0.29 eV per formula unit

Ba3Mo2N4
Space group C2/c (No. 15), 36 atoms in the conventional cell
Cell: a = 11.987 Å, b = 9.747 Å, c = 5.752 Å, β = 97.43 °
Ba ×8 at 0.1223 0.8799 0.0393
Ba ×4 at 0.5000 0.1092 0.7500
Mo ×8 at 0.2975 0.8689 0.5889
N ×8 at 0.6352 0.3100 0.5387
N ×8 at 0.3169 0.9756 0.8885
Volume 166.6 Å³ per formula unit, formation energy -4.11 eV per formula unit

MoSi2O7
Space group Cc (No. 9), 80 atoms in the conventional cell
Cell: a = 15.780 Å, b = 7.897 Å, c = 9.602 Å, β = 116.91 °
Si ×4 at 0.3252 0.1947 0.3515
Si ×4 at 0.3631 0.1735 0.8900
Si ×4 at 0.1726 0.6909 0.1472
Si ×4 at 0.1330 0.3229 0.1052
Mo ×4 at 0.4925 0.2835 0.2422
Mo ×4 at 0.0083 0.9982 0.9921
O ×4 at 0.0646 0.8180 0.6299
O ×4 at 0.4426 0.5296 0.6339
O ×4 at 0.0834 0.3366 0.9115
O ×4 at 0.0839 0.1810 0.6397
O ×4 at 0.2584 0.7471 0.3134
O ×4 at 0.4139 0.6771 0.8573
O ×4 at 0.2387 0.7512 0.6852
O ×4 at 0.1302 0.4906 0.6678
O ×4 at 0.0844 0.9881 0.4088
O ×4 at 0.1847 0.6948 0.9916
O ×4 at 0.3640 0.0120 0.3231
O ×4 at 0.3149 0.2012 0.5084
O ×4 at 0.4113 0.1441 0.0806
O ×4 at 0.4301 0.3217 0.8707
Volume 133.4 Å³ per formula unit, formation energy -22.78 eV per formula unit

FeNi3
Space group I4/mmm (No. 139), 8 atoms in the conventional cell
Cell: a = 3.526 Å, c = 7.061 Å
Fe ×2 at 0.5000 0.5000 0.5000
Ni ×2 at 0.0000 0.0000 0.5000
Ni ×4 at 0.5000 0.0000 0.7500
Volume 43.9 Å³ per formula unit, formation energy -0.32 eV per formula unit